Relaxed crystal structures (computed, ±5 kJ/mol per atom)

Y3VH3O8
Space group P2_1/m (No. 11), 30 atoms in the conventional cell
Cell: a = 5.515 Å, b = 10.250 Å, c = 5.892 Å, β = 105.29 °
Y ×2 at 0.2294 0.7500 0.2045; neighbours 8 O at 2.32–2.52 Å
Y ×4 at 0.3150 0.9604 0.6949; neighbours 7 O at 2.21–2.46 Å
V ×2 at 0.8123 0.7500 0.5390; neighbours 5 O at 1.70–1.94 Å
H ×4 at 0.1564 0.0443 0.0917; neighbours 1 O at 0.96 Å
H ×2 at 0.6097 0.7500 0.9141; neighbours 1 O at 0.97 Å
O ×4 at 0.9960 0.8753 0.4023; neighbours 1 V at 1.94 Å, 3 Y at 2.29–2.36 Å
O ×4 at 0.5405 0.8698 0.4610; neighbours 1 V at 1.90 Å, 3 Y at 2.21–2.32 Å
O ×4 at 0.2712 0.9792 0.0637; neighbours 1 H at 0.96 Å, 3 Y at 2.26–2.52 Å
O ×2 at 0.9305 0.7500 0.8354; neighbours 1 V at 1.70 Å, 1 Y at 2.36 Å
O ×2 at 0.4296 0.7500 0.8942; neighbours 1 H at 0.97 Å, 3 Y at 2.37–2.46 Å
Volume 160.6 Å³ per formula unit, formation energy -4219 kJ/mol

---

W2H2O7
Space group P1 (No. 1), 22 atoms in the conventional cell
Cell: a = 7.113 Å, b = 7.155 Å, c = 7.310 Å, α = 95.78 °, β = 112.51 °, γ = 116.69 °
H ×1 at 0.3637 0.7698 0.9392; neighbours 1 O at 0.97 Å
H ×1 at 0.2710 0.1266 0.2764; neighbours 1 O at 1.00 Å
H ×1 at 0.8012 0.4524 0.9667; neighbours 1 O at 0.97 Å
H ×1 at 0.6491 0.9666 0.5242; neighbours 1 O at 0.97 Å
W ×1 at 0.4404 0.3082 0.0326; neighbours 5 O at 1.74–2.38 Å
W ×1 at 0.9858 0.0141 0.4350; neighbours 6 O at 1.70–2.19 Å
W ×1 at 0.4765 0.5461 0.4678; neighbours 6 O at 1.70–2.14 Å
W ×1 at 0.0102 0.5346 0.5872; neighbours 6 O at 1.70–2.20 Å
O ×1 at 0.2300 0.5748 0.4316; neighbours 2 W at 1.78–2.20 Å
O ×1 at 0.3348 0.0661 0.0961; neighbours 1 W at 1.74 Å
O ×1 at 0.9244 0.2471 0.4642; neighbours 2 W at 1.87–1.92 Å
O ×1 at 0.6106 0.5840 0.7282; neighbours 1 W at 1.70 Å
O ×1 at 0.3360 0.7267 0.7974; neighbours 1 H at 0.97 Å, 1 W at 1.90 Å
O ×1 at 0.2656 0.2045 0.3944; neighbours 1 H at 1.00 Å, 2 W at 2.00–2.08 Å
O ×1 at 0.9394 0.4882 0.7824; neighbours 1 W at 1.70 Å
O ×1 at 0.8088 0.8723 0.1741; neighbours 1 W at 1.70 Å
O ×1 at 0.0599 0.8216 0.5300; neighbours 2 W at 1.79–2.04 Å
O ×1 at 0.3514 0.4744 0.1373; neighbours 2 W at 1.81–2.14 Å
O ×1 at 0.7484 0.4117 0.0692; neighbours 1 H at 0.97 Å, 1 W at 1.86 Å
O ×1 at 0.7019 0.8677 0.5015; neighbours 1 H at 0.97 Å, 2 W at 2.05–2.09 Å
O ×1 at 0.2551 0.2244 0.7605; neighbours 2 W at 1.76–2.19 Å
O ×1 at 0.6874 0.4694 0.4039; neighbours 3 W at 1.96–2.38 Å
Volume 144.9 Å³ per formula unit, formation energy -1853 kJ/mol

---

W2HO6
Space group Imm2 (No. 44), 18 atoms in the conventional cell
Cell: a = 5.463 Å, b = 7.430 Å, c = 5.510 Å
H ×2 at 0.5000 0.5000 0.4962
W ×4 at 0.0000 0.2516 0.4643; neighbours 6 O at 1.76–2.14 Å
O ×8 at 0.7475 0.2427 0.7602; neighbours 2 W at 1.76–2.14 Å
O ×2 at 0.0000 0.0000 0.5147; neighbours 2 W at 1.89 Å
O ×2 at 0.5000 0.0000 0.0426; neighbours 2 W at 1.90 Å
Volume 111.8 Å³ per formula unit, formation energy -1455 kJ/mol

---

W2H2O7
Space group P1 (No. 1), 22 atoms in the conventional cell
Cell: a = 6.661 Å, b = 6.935 Å, c = 7.192 Å, α = 115.00 °, β = 90.91 °, γ = 113.00 °
H ×1 at 0.6052 0.6059 0.9731; neighbours 1 O at 0.98 Å
H ×1 at 0.3516 0.8897 0.5437; neighbours 1 O at 0.98 Å
H ×1 at 0.3757 0.0750 0.0720; neighbours 1 O at 0.97 Å
H ×1 at 0.8622 0.3489 0.7547; neighbours 1 O at 0.97 Å
W ×1 at 0.9657 0.5575 0.5121; neighbours 6 O at 1.80–2.19 Å
W ×1 at 0.0678 0.0895 0.5698; neighbours 6 O at 1.73–2.11 Å
W ×1 at 0.4736 0.5086 0.3820; neighbours 7 O at 1.72–2.43 Å
W ×1 at 0.9394 0.9507 0.0154; neighbours 7 O at 1.70–2.85 Å
O ×1 at 0.7314 0.6291 0.9030; neighbours 1 H at 0.98 Å, 1 W at 1.89 Å
O ×1 at 0.1984 0.8542 0.4903; neighbours 1 H at 0.98 Å, 2 W at 2.02–2.11 Å
O ×1 at 0.0671 0.1198 0.8296; neighbours 2 W at 1.79–2.11 Å
O ×1 at 0.6664 0.3509 0.3957; neighbours 2 W at 1.85–2.01 Å
O ×1 at 0.0706 0.7463 0.7900; neighbours 2 W at 1.80–2.12 Å
O ×1 at 0.4791 0.5898 0.1867; neighbours 1 W at 1.72 Å
O ×1 at 0.2818 0.1428 0.1486; neighbours 1 H at 0.97 Å, 2 W at 2.09–2.16 Å
O ×1 at 0.9092 0.2949 0.6226; neighbours 1 H at 0.97 Å, 2 W at 2.01–2.19 Å
O ×1 at 0.9444 0.9795 0.2804; neighbours 2 W at 1.83–1.92 Å
O ×1 at 0.4856 0.7443 0.6117; neighbours 1 W at 1.74 Å
O ×1 at 0.7502 0.0588 0.0163; neighbours 1 W at 1.70 Å
O ×1 at 0.3240 0.3027 0.5858; neighbours 2 W at 1.73–2.43 Å
O ×1 at 0.8275 0.7379 0.4689; neighbours 3 W at 1.93–2.16 Å
O ×1 at 0.1231 0.4231 0.3476; neighbours 3 W at 1.80–2.85 Å
Volume 135.3 Å³ per formula unit, formation energy -1819 kJ/mol

---

YHO2
Space group P6_3mc (No. 186), 8 atoms in the conventional cell
Cell: a = 3.505 Å, c = 9.574 Å
Y ×2 at 0.0000 0.0000 0.4970; neighbours 6 O at 2.21–2.35 Å
H ×2 at 0.6667 0.3333 0.7264; neighbours 1 O at 0.99 Å
O ×2 at 0.6667 0.3333 0.6228; neighbours 1 H at 0.99 Å, 3 Y at 2.35 Å
O ×2 at 0.6667 0.3333 0.9037; neighbours 3 Y at 2.21 Å
Volume 50.9 Å³ per formula unit, formation energy -1107 kJ/mol
Same arrangement of atoms: ScHO2, HoHO2, DyHO2

---

YHO2
Space group P2_1/m (No. 11), 8 atoms in the conventional cell
Cell: a = 4.288 Å, b = 3.621 Å, c = 5.938 Å, β = 108.87 °
Y ×2 at 0.8311 0.7500 0.1890; neighbours 7 O at 2.26–2.43 Å
H ×2 at 0.5201 0.2500 0.4209; neighbours 1 O at 0.96 Å
O ×2 at 0.7335 0.2500 0.9481; neighbours 4 Y at 2.26–2.29 Å
O ×2 at 0.7506 0.2500 0.4380; neighbours 1 H at 0.96 Å, 3 Y at 2.36–2.43 Å
Volume 43.6 Å³ per formula unit, formation energy -1145 kJ/mol